Relaxed crystal structures (computed, from a machine-learned potential, ±5 kJ/mol per atom)

### KNa3Al4Si4O16
Space group P6_3 (No. 173), 56 atoms in the conventional cell
Cell: a = 9.659 Å, c = 9.682 Å
K ×2 at 0.0000 0.0000 0.4865
Na ×6 at 0.4373 0.4238 0.4875
Al ×2 at 0.6667 0.3333 0.6675
Al ×6 at 0.3307 0.2454 0.1836
Si ×2 at 0.6667 0.3333 0.3253
Si ×6 at 0.3177 0.1981 0.7534
O ×2 at 0.6667 0.3333 0.4906
O ×6 at 0.4118 0.3046 0.0114
O ×6 at 0.5054 0.3323 0.2784
O ×6 at 0.4964 0.3380 0.7158
O ×6 at 0.2763 0.2442 0.9140
O ×6 at 0.2274 0.0368 0.1660
Volume 391.2 Å³ per formula unit, formation energy -6345 kJ/mol

### TlSr2YW2O7
Space group Pm (No. 6), 13 atoms in the conventional cell
Cell: a = 3.966 Å, b = 3.965 Å, c = 12.084 Å, β = 90.20 °
Sr ×1 at 0.5431 0.0000 0.6780
Sr ×1 at 0.5440 0.0000 0.3209
Y ×1 at 0.4530 0.0000 1.0000
Tl ×1 at 0.0958 0.5000 0.5000
W ×1 at 0.9550 0.5000 0.8838
W ×1 at 0.9574 0.5000 0.1163
O ×1 at 0.4529 0.5000 0.8805
O ×1 at 0.9518 0.0000 0.8795
O ×1 at 0.4555 0.5000 0.1198
O ×1 at 0.9546 0.0000 0.1207
O ×1 at 0.9336 0.5000 0.7135
O ×1 at 0.9399 0.5000 0.2871
O ×1 at 0.7703 0.0000 0.4997
Volume 190.0 Å³ per formula unit, formation energy -2806 kJ/mol

### MnB4O16
Space group P-1 (No. 2), 42 atoms in the conventional cell
Cell: a = 7.195 Å, b = 8.842 Å, c = 10.696 Å, α = 66.15 °, β = 79.04 °, γ = 70.78 °
Mn ×2 at 0.3271 0.8886 0.9646
B ×2 at 0.2106 0.7746 0.6226
B ×2 at 0.3447 0.3662 0.8875
B ×2 at 0.0690 0.5599 0.7734
B ×2 at 0.2313 0.6584 0.8620
O ×2 at 0.2436 0.8915 0.4943
O ×2 at 0.1089 0.6632 0.6341
O ×2 at 0.1955 0.3862 0.8174
O ×2 at 0.4827 0.2002 0.9291
O ×2 at 0.3780 0.4925 0.9123
O ×2 at 0.2255 0.7451 0.9692
O ×2 at 0.2907 0.7711 0.7301
O ×2 at 0.8599 0.5146 0.7686
O ×2 at 0.0404 0.6427 0.8660
O ×2 at 0.2813 0.2088 0.3172
O ×2 at 0.1339 0.2628 0.5991
O ×2 at 0.1676 0.0275 0.0142
O ×2 at 0.0147 0.1930 0.6752
O ×2 at 0.4067 0.9741 0.8135
O ×2 at 0.7097 0.6449 0.7111
O ×2 at 0.4583 0.5067 0.4534
Volume 293.2 Å³ per formula unit, formation energy -2448 kJ/mol

### VRu4
Space group R-3m (No. 166), 15 atoms in the conventional cell
Cell: a = 2.707 Å, c = 31.860 Å
V ×3 at 0.0000 0.0000 0.0000
Ru ×6 at 0.3333 0.6667 0.9335
Ru ×6 at 0.0000 0.0000 0.8661
Volume 67.4 Å³ per formula unit, formation energy -14 kJ/mol

### Li5CrP2O8F2
Space group P3 (No. 143), 54 atoms in the conventional cell
Cell: a = 9.805 Å, c = 6.589 Å
Li ×3 at 0.1672 0.8342 0.5102
Li ×1 at 0.3333 0.6667 0.5533
Li ×1 at 0.3333 0.6667 0.9673
Li ×1 at 0.0000 0.0000 0.4752
Li ×1 at 0.0000 0.0000 0.0595
Li ×3 at 0.4829 0.4963 0.7363
Li ×3 at 0.3205 0.1500 0.2905
Li ×1 at 0.6667 0.3333 0.7699
Li ×1 at 0.6667 0.3333 0.2557
Cr ×3 at 0.1665 0.8331 0.0132
P ×3 at 0.0400 0.5285 0.2705
P ×3 at 0.2935 0.1381 0.7564
O ×3 at 0.0030 0.7113 0.7941
O ×3 at 0.1409 0.6368 0.0963
O ×3 at 0.1199 0.6051 0.4713
O ×3 at 0.3297 0.9547 0.2336
O ×3 at 0.2136 0.0621 0.5554
O ×3 at 0.1924 0.0295 0.9304
O ×3 at 0.5004 0.3731 0.2653
O ×3 at 0.4606 0.1666 0.7614
F ×3 at 0.0347 0.8421 0.2260
F ×3 at 0.2986 0.8241 0.8010
Volume 182.9 Å³ per formula unit, formation energy -4717 kJ/mol

### Sr2CdWO6
Space group C2/m (No. 12), 20 atoms in the conventional cell
Cell: a = 9.881 Å, b = 5.717 Å, c = 5.811 Å, β = 124.91 °
Sr ×4 at 0.7518 0.5000 0.2630
Cd ×2 at 0.5000 0.0000 0.0000
W ×2 at 0.0000 0.0000 0.5000
O ×8 at 0.9503 0.2346 0.6767
O ×4 at 0.7737 0.0000 0.1856
Volume 134.6 Å³ per formula unit, formation energy -2546 kJ/mol